## Mixtures of solids and their lowest-energy products at 0 K (computed, from a machine-learned potential)

BaF2 + TbF3: no products of lower energy found
CdO + 2 P2O5 -> CdP4O11   -2.34 ± 0.3 eV


2 CsF + MnF4 = Cs2MnF6
Formation energies (kJ/mol): CsF -555; MnF4 -1109; Cs2MnF6 -2496.
ΔE = 1×(-2496) − 2×(-555) − 1×(-1109) = -277 ± 6 kJ/mol

NH3 + Ge3N4: no products of lower energy found

H2S + 2 Li = H2 + Li2S
Formation energies (kJ/mol): H2S -55; Li 0; H2 0; Li2S -447.
ΔE = 1×(0) + 1×(-447) − 1×(-55) − 2×(0) = -392 ± 30 kJ/mol

Tb2S3 + Pb: no products of lower energy found

CrI3 + EuI2: no products of lower energy found

PrCl3 + Dy: no products of lower energy found

2 DyI3 + 3 Ca = 2 Dy + 3 CaI2
Formation energies (kJ/mol): DyI3 -583.8; Ca 0.0; Dy 0.0; CaI2 -537.3.
ΔE = 2×(0.0) + 3×(-537.3) − 2×(-583.8) − 3×(0.0) ≈ -444 ± 20 kJ/mol

3 VCl5 + 5 Y = 3 V + 5 YCl3
Formation energies (kJ/mol): VCl5 -599.35; Y 0.00; V 0.00; YCl3 -1017.90.
ΔE = 3×(0.00) + 5×(-1017.90) − 3×(-599.35) − 5×(0.00) ≈ -3291 ± 40 kJ/mol

SnBr2 + RbBr = RbSnBr3
Formation energies (kJ/mol): SnBr2 -241.8; RbBr -388.6; RbSnBr3 -645.0.
ΔE = 1×(-645.0) − 1×(-241.8) − 1×(-388.6) ≈ -15 ± 4 kJ/mol

3 ZnSe + 2 U = 3 Zn + U2Se3
Formation energies (kJ/mol): ZnSe -178; U 0; Zn 0; U2Se3 -805.
ΔE = 3×(0) + 1×(-805) − 3×(-178) − 2×(0) = -271 ± 30 kJ/mol